Reaction energies between solids at 0 K (calculated)

Li2O + MgF2 → 2 LiF + MgO   -115 ± 10 kJ/mol
Al2Se3 + 2 ScF3 → 2 AlF3 + Sc2Se3   -167 ± 40 kJ/mol
2 KF + BeS → K2S + BeF2   -4 ± 13 kJ/mol

Sr3N2 + 3 CdO = 3 SrO + Cd3N2
Formation energies (kcal/mol): Sr3N2 -68.3; CdO -61.4; SrO -141.8; Cd3N2 54.6.
ΔE = 3×(-141.8) + 1×(54.6) − 1×(-68.3) − 3×(-61.4) ≈ -118 ± 9 kcal/mol

3 CdI2 + Al2Se3 = 3 CdSe + 2 AlI3
Formation energies (kcal/mol): CdI2 -49; Al2Se3 -122; CdSe -35; AlI3 -72.
ΔE = 3×(-35) + 2×(-72) − 3×(-49) − 1×(-122) = 20 ± 10 kcal/mol

3 SrSe + 2 LuN = Sr3N2 + Lu2Se3
Formation energies (kcal/mol): SrSe -110; LuN -92; Sr3N2 -68; Lu2Se3 -244.
ΔE = 1×(-68) + 1×(-244) − 3×(-110) − 2×(-92) = 202 ± 8 kcal/mol

2 Rb2S + HfSe2 = 2 Rb2Se + HfS2
Formation energies (kcal/mol): Rb2S -83.8; HfSe2 -106.2; Rb2Se -86.4; HfS2 -123.1.
ΔE = 2×(-86.4) + 1×(-123.1) − 2×(-83.8) − 1×(-106.2) ≈ -22 ± 6 kcal/mol

3 AgBr + ScCl3 = 3 AgCl + ScBr3
Formation energies (kJ/mol): AgBr -93.9; ScCl3 -951.0; AgCl -127.5; ScBr3 -711.1.
ΔE = 3×(-127.5) + 1×(-711.1) − 3×(-93.9) − 1×(-951.0) ≈ 139 ± 7 kJ/mol

MgBr2 + BaO = MgO + BaBr2
Formation energies (kJ/mol): MgBr2 -512; BaO -553; MgO -604; BaBr2 -747.
ΔE = 1×(-604) + 1×(-747) − 1×(-512) − 1×(-553) = -286 ± 8 kJ/mol

6 CsI + Lu2S3 = 3 Cs2S + 2 LuI3
Formation energies (kJ/mol): CsI -348.2; Lu2S3 -1127.9; Cs2S -361.1; LuI3 -557.7.
ΔE = 3×(-361.1) + 2×(-557.7) − 6×(-348.2) − 1×(-1127.9) ≈ 1018 ± 40 kJ/mol

Na3N + AlI3 = 3 NaI + AlN
Formation energies (kJ/mol): Na3N 78.9; AlI3 -302.9; NaI -289.9; AlN -314.6.
ΔE = 3×(-289.9) + 1×(-314.6) − 1×(78.9) − 1×(-302.9) ≈ -960 ± 30 kJ/mol

ScCl3 + YBr3 = ScBr3 + YCl3
Formation energies (kJ/mol): ScCl3 -951; YBr3 -834; ScBr3 -711; YCl3 -1018.
ΔE = 1×(-711) + 1×(-1018) − 1×(-951) − 1×(-834) = 56 ± 6 kJ/mol

3 K2O + La2S3 = 3 K2S + La2O3
Formation energies (kJ/mol): K2O -350.1; La2S3 -1201.4; K2S -362.9; La2O3 -1791.9.
ΔE = 3×(-362.9) + 1×(-1791.9) − 3×(-350.1) − 1×(-1201.4) ≈ -629 ± 30 kJ/mol

3 Ag2Se + 2 GaN = 2 Ag3N + Ga2Se3
Formation energies (kJ/mol): Ag2Se -41; GaN -132; Ag3N 319; Ga2Se3 -358.
ΔE = 2×(319) + 1×(-358) − 3×(-41) − 2×(-132) = 667 ± 40 kJ/mol

Rb2S + MgCl2 = 2 RbCl + MgS
Formation energies (kJ/mol): Rb2S -350.83; MgCl2 -643.56; RbCl -436.05; MgS -336.85.
ΔE = 2×(-436.05) + 1×(-336.85) − 1×(-350.83) − 1×(-643.56) ≈ -215 ± 13 kJ/mol

AlN + LaBr3 = AlBr3 + LaN
Formation energies (kJ/mol): AlN -314.6; LaBr3 -885.0; AlBr3 -497.3; LaN -272.2.
ΔE = 1×(-497.3) + 1×(-272.2) − 1×(-314.6) − 1×(-885.0) ≈ 430 ± 20 kJ/mol

GaI3 + NdF3 = GaF3 + NdI3
Formation energies (kJ/mol): GaI3 -225; NdF3 -1699; GaF3 -1135; NdI3 -594.
ΔE = 1×(-1135) + 1×(-594) − 1×(-225) − 1×(-1699) = 195 ± 6 kJ/mol